# Crystal structure (calculated, ±0.7 kcal/mol per atom)

### Sr2MgZn2Sn2P4O16
Space group P1 (No. 1), 27 atoms in the conventional cell
Cell: a = 5.674 Å, b = 7.404 Å, c = 9.706 Å, α = 68.50 °, β = 77.54 °, γ = 85.33 °
Sr ×1 at 0.1576 0.2375 0.9339; neighbours 7 O at 2.42–2.68 Å
Sr ×1 at 0.8553 0.7968 0.0300; neighbours 8 O at 2.35–2.93 Å
Mg ×1 at 0.4612 0.5091 0.0490; neighbours 5 O at 1.97–2.11 Å
Zn ×1 at 0.0534 0.2998 0.3886; neighbours 4 O at 2.00–2.10 Å
Zn ×1 at 0.0052 0.7256 0.5923; neighbours 3 O at 2.02–2.07 Å, 1 Sn at 2.64 Å
Sn ×1 at 0.6255 0.7302 0.4742; neighbours 3 O at 2.22–2.41 Å, 1 Zn at 2.64 Å
Sn ×1 at 0.4720 0.3525 0.5122; neighbours 3 O at 2.24–2.40 Å
P ×1 at 0.3479 0.7719 0.8081; neighbours 4 O at 1.50–1.58 Å
P ×1 at 0.6205 0.1886 0.2315; neighbours 4 O at 1.52–1.58 Å
P ×1 at 0.7796 0.2900 0.7346; neighbours 4 O at 1.50–1.57 Å
P ×1 at 0.2240 0.7378 0.2475; neighbours 4 O at 1.51–1.56 Å
O ×1 at 0.7429 0.3263 0.0749; neighbours 1 P at 1.53 Å, 1 Mg at 2.01 Å, 1 Sr at 2.62 Å
O ×1 at 0.6021 0.7232 0.8438; neighbours 1 P at 1.54 Å, 1 Mg at 2.08 Å, 1 Sr at 2.76 Å
O ×1 at 0.6502 0.9741 0.2543; neighbours 1 P at 1.52 Å, 1 Sn at 2.22 Å, 1 Sr at 2.93 Å
O ×1 at 0.0264 0.5849 0.2791; neighbours 1 P at 1.56 Å, 1 Zn at 2.00 Å, 1 Sr at 2.69 Å
O ×1 at 0.3488 0.2552 0.2373; neighbours 1 P at 1.58 Å, 1 Zn at 2.07 Å, 1 Mg at 2.11 Å
O ×1 at 0.2437 0.7587 0.3964; neighbours 1 P at 1.54 Å, 1 Zn at 2.03 Å, 1 Sn at 2.41 Å
O ×1 at 0.8154 0.2346 0.5898; neighbours 1 P at 1.57 Å, 1 Zn at 2.04 Å, 1 Sn at 2.24 Å
O ×1 at 0.1532 0.9250 0.1346; neighbours 1 P at 1.51 Å, 2 Sr at 2.42–2.55 Å
O ×1 at 0.2445 0.9585 0.8230; neighbours 1 P at 1.50 Å, 2 Sr at 2.63–2.66 Å
O ×1 at 0.7957 0.1196 0.8762; neighbours 1 P at 1.50 Å, 2 Sr at 2.35–2.54 Å
O ×1 at 0.1950 0.5954 0.9338; neighbours 1 P at 1.58 Å, 1 Mg at 2.00 Å, 2 Sr at 2.57–2.68 Å
O ×1 at 0.3210 0.7694 0.6506; neighbours 1 P at 1.58 Å, 1 Zn at 2.07 Å, 1 Sn at 2.24 Å
O ×1 at 0.7260 0.2329 0.3497; neighbours 1 P at 1.54 Å, 1 Zn at 2.10 Å, 1 Sn at 2.28 Å
O ×1 at 0.5227 0.3748 0.7446; neighbours 1 P at 1.54 Å, 1 Sn at 2.40 Å, 1 Sr at 2.46 Å
O ×1 at 0.9751 0.4378 0.7098; neighbours 1 P at 1.54 Å, 1 Zn at 2.02 Å, 1 Sr at 2.52 Å
O ×1 at 0.4637 0.6568 0.1817; neighbours 1 P at 1.55 Å, 1 Mg at 1.97 Å, 1 Sr at 2.45 Å
Volume 370.4 Å³ per formula unit, formation energy -1527 kcal/mol